# Relaxed crystal structure (calculated, from a machine-learned potential, ±0.05 eV per atom)

Mg6CrMo
Space group Amm2 (No. 38), 16 atoms in the conventional cell
Cell: a = 4.788 Å, b = 5.942 Å, c = 10.872 Å
Mg ×4 at 0.5000 0.2607 0.0793; neighbours 8 Mg at 2.84–3.11 Å, 2 Cr at 2.86–3.33 Å, 2 Mo at 3.03 Å
Mg ×2 at 0.5000 0.0000 0.3275; neighbours 10 Mg at 2.94–3.11 Å, 2 Cr at 2.98 Å
Mg ×4 at 0.0000 0.7436 0.4228; neighbours 8 Mg at 2.89–3.14 Å, 2 Mo at 2.91–3.28 Å, 2 Cr at 3.06 Å
Mg ×2 at 0.0000 0.0000 0.1701; neighbours 10 Mg at 2.94–3.14 Å, 2 Mo at 2.98 Å
Cr ×2 at 0.5000 0.5000 0.3078; neighbours 2 Mo at 2.71 Å, 10 Mg at 2.86–3.33 Å
Mo ×2 at 0.0000 0.5000 0.1904; neighbours 2 Cr at 2.71 Å, 10 Mg at 2.91–3.28 Å
Volume 154.6 Å³ per formula unit, formation energy 2.41 eV per formula unit